## Crystal structures (computed, ±0.7 kcal/mol per atom)

### Na2FeO3
Space group Fdd2 (No. 43), 96 atoms in the conventional cell
Cell: a = 9.319 Å, b = 17.530 Å, c = 6.289 Å
Na ×16 at 0.7499 0.4919 0.2497
Na ×16 at 0.4931 0.4222 0.4984
Fe ×16 at 0.5077 0.4147 0.9928
O ×16 at 0.2322 0.4039 0.4639
O ×16 at 0.7422 0.4034 0.5360
O ×8 at 0.2500 0.2500 0.4367
O ×8 at 0.2500 0.2500 0.0515
Volume 64.2 Å³ per formula unit, formation energy -227 kcal/mol

### Na2FeO4
Space group P-1 (No. 2), 14 atoms in the conventional cell
Cell: a = 4.986 Å, b = 5.697 Å, c = 7.428 Å, α = 82.19 °, β = 80.50 °, γ = 71.97 °
Na ×2 at 0.3805 0.7653 0.3925
Na ×2 at 0.6868 0.2011 0.0649
Fe ×2 at 0.1022 0.3146 0.2827
O ×2 at 0.7705 0.4553 0.8068
O ×2 at 0.7888 0.8054 0.5187
O ×2 at 0.7664 0.9122 0.8580
O ×2 at 0.2485 0.6070 0.6960
Volume 98.6 Å³ per formula unit, formation energy -218 kcal/mol

### Na2FeO3
Space group Cc (No. 9), 24 atoms in the conventional cell
Cell: a = 5.512 Å, b = 10.018 Å, c = 5.171 Å, β = 105.93 °
Na ×4 at 0.9975 0.4088 0.4913
Na ×4 at 0.4998 0.2449 0.5071
Fe ×4 at 0.0212 0.0635 0.5156
O ×4 at 0.7124 0.4268 0.7702
O ×4 at 0.1631 0.2099 0.6686
O ×4 at 0.8047 0.0500 0.7449
Volume 68.6 Å³ per formula unit, formation energy -228 kcal/mol

### Na14Fe2O9
Space group P-1 (No. 2), 25 atoms in the conventional cell
Cell: a = 6.551 Å, b = 6.589 Å, c = 9.258 Å, α = 89.57 °, β = 89.41 °, γ = 60.28 °
Na ×2 at 0.0006 0.0002 0.2523
Na ×2 at 0.3603 0.6799 0.9073
Na ×2 at 0.9602 0.3594 0.9087
Na ×2 at 0.6788 0.9615 0.9088
Na ×2 at 0.3774 0.9318 0.5900
Na ×2 at 0.6863 0.3742 0.5927
Na ×2 at 0.0664 0.3102 0.4081
Fe ×2 at 0.6716 0.6675 0.2591
O ×1 at 0.0000 0.0000 0.0000
O ×2 at 0.6642 0.6659 0.0419
O ×2 at 0.3614 0.9477 0.3352
O ×2 at 0.6973 0.3594 0.3363
O ×2 at 0.0572 0.3033 0.6615
Volume 347.0 Å³ per formula unit, formation energy -836 kcal/mol

### NaFe3O4
Space group R-3m (No. 166), 24 atoms in the conventional cell
Cell: a = 3.025 Å, c = 30.709 Å
Na ×3 at 0.0000 0.0000 0.5000
Fe ×6 at 0.6667 0.3333 0.5842
Fe ×3 at 0.6667 0.3333 0.3333
O ×6 at 0.0000 0.0000 0.3734
O ×6 at 0.3333 0.6667 0.5516
Volume 81.1 Å³ per formula unit, formation energy -294 kcal/mol

### Na3FeO4
Space group Pmn2_1 (No. 31), 16 atoms in the conventional cell
Cell: a = 8.899 Å, b = 4.751 Å, c = 4.747 Å
Na ×2 at 0.5000 0.7739 0.4556
Na ×4 at 0.7502 0.7501 0.9377
Fe ×2 at 0.5000 0.3177 0.0028
O ×2 at 0.5000 0.6744 0.9550
O ×2 at 0.5000 0.2743 0.3604
O ×4 at 0.6857 0.2310 0.9180
Volume 100.4 Å³ per formula unit, formation energy -285 kcal/mol

* * *

## Crystal structures (±3 kJ/mol per atom)

Na3Fe2P3O12
Space group P2_1/c (No. 14), 80 atoms in the conventional cell
Cell: a = 8.616 Å, b = 8.920 Å, c = 14.866 Å, β = 124.76 °
Na ×4 at 0.9120 0.9628 0.8247; neighbours 7 O at 2.22–2.63 Å
Na ×4 at 0.8509 0.2943 0.7332; neighbours 6 O at 2.16–3.01 Å
Na ×4 at 0.5797 0.2011 0.3521; neighbours 8 O at 2.23–3.04 Å
Fe ×4 at 0.1480 0.4829 0.9011; neighbours 6 O at 1.89–2.15 Å
Fe ×4 at 0.6410 0.5449 0.3953; neighbours 6 O at 1.92–2.09 Å
P ×4 at 0.0271 0.7516 0.0033; neighbours 4 O at 1.52–1.54 Å
P ×4 at 0.7549 0.6259 0.6482; neighbours 4 O at 1.53 Å
P ×4 at 0.4631 0.8906 0.3491; neighbours 4 O at 1.51–1.54 Å
O ×4 at 0.1662 0.1891 0.0886; neighbours 1 P at 1.52 Å, 1 Fe at 2.00 Å, 1 Na at 2.22 Å
O ×4 at 0.7169 0.0849 0.6545; neighbours 1 P at 1.54 Å, 1 Fe at 1.99 Å, 2 Na at 2.16–2.36 Å
O ×4 at 0.9800 0.3557 0.9185; neighbours 1 P at 1.53 Å, 1 Fe at 1.97 Å, 2 Na at 2.37–3.04 Å
O ×4 at 0.4380 0.3993 0.3712; neighbours 1 P at 1.53 Å, 1 Fe at 2.04 Å, 1 Na at 2.26 Å
O ×4 at 0.1182 0.6748 0.9518; neighbours 1 P at 1.54 Å, 1 Fe at 1.95 Å, 1 Na at 2.58 Å
O ×4 at 0.8137 0.7916 0.6717; neighbours 1 P at 1.54 Å, 1 Fe at 2.15 Å, 2 Na at 2.39–2.45 Å
O ×4 at 0.7501 0.5691 0.5488; neighbours 1 P at 1.54 Å, 1 Fe at 1.92 Å, 1 Na at 2.58 Å
O ×4 at 0.4470 0.9893 0.2599; neighbours 1 P at 1.53 Å, 1 Fe at 2.04 Å, 3 Na at 2.23–3.00 Å
O ×4 at 0.4641 0.7223 0.3256; neighbours 1 P at 1.54 Å, 1 Fe at 2.02 Å, 2 Na at 2.33–2.45 Å
O ×4 at 0.1633 0.8793 0.0744; neighbours 1 P at 1.54 Å, 1 Fe at 2.09 Å, 2 Na at 2.40–2.42 Å
O ×4 at 0.6342 0.9398 0.4582; neighbours 1 P at 1.51 Å, 1 Fe at 1.89 Å, 1 Na at 2.70 Å
O ×4 at 0.9111 0.5315 0.7446; neighbours 1 P at 1.54 Å, 1 Fe at 2.09 Å, 3 Na at 2.16–3.01 Å
Volume 234.7 Å³ per formula unit, formation energy -4522 kJ/mol

---

Na3Fe2P3O12
Space group C2/c (No. 15), 80 atoms in the conventional cell
Cell: a = 15.063 Å, b = 8.730 Å, c = 8.767 Å, β = 125.59 °
Na ×8 at 0.6786 0.4302 0.7419; neighbours 8 O at 2.36–2.84 Å
Na ×4 at 0.7500 0.7500 0.0000; neighbours 6 O at 2.37–2.45 Å
Fe ×8 at 0.8973 0.2554 0.9423; neighbours 6 O at 1.90–2.08 Å
P ×8 at 0.8507 0.5984 0.7380; neighbours 4 O at 1.52–1.55 Å
P ×4 at 0.0000 0.9551 0.2500; neighbours 4 O at 1.53 Å
O ×8 at 0.2389 0.6739 0.7527; neighbours 1 P at 1.55 Å, 1 Fe at 2.08 Å, 3 Na at 2.40–2.45 Å
O ×8 at 0.0421 0.6696 0.6026; neighbours 1 P at 1.52 Å, 1 Fe at 1.90 Å, 1 Na at 2.82 Å
O ×8 at 0.8431 0.4251 0.7528; neighbours 1 P at 1.53 Å, 1 Fe at 2.01 Å, 2 Na at 2.37–2.43 Å
O ×8 at 0.9216 0.8581 0.2667; neighbours 1 P at 1.53 Å, 1 Fe at 2.04 Å, 2 Na at 2.36–2.45 Å
O ×8 at 0.3323 0.1322 0.5504; neighbours 1 P at 1.53 Å, 1 Fe at 1.97 Å, 1 Na at 2.38 Å
O ×8 at 0.5734 0.4444 0.9247; neighbours 1 P at 1.54 Å, 1 Fe at 2.00 Å, 2 Na at 2.51–2.84 Å
Volume 234.4 Å³ per formula unit, formation energy -4588 kJ/mol

---

Na3Fe3P4O16
Space group C2/c (No. 15), 104 atoms in the conventional cell
Cell: a = 19.471 Å, b = 6.376 Å, c = 10.536 Å, β = 91.75 °
Na ×8 at 0.9176 0.8621 0.0299; neighbours 7 O at 2.29–3.04 Å
Na ×4 at 0.5000 0.1278 0.7500; neighbours 6 O at 2.43–2.48 Å
Fe ×8 at 0.8436 0.4758 0.7517; neighbours 6 O at 1.92–2.12 Å
Fe ×4 at 0.7500 0.2500 0.0000; neighbours 6 O at 1.94–2.04 Å
P ×8 at 0.7019 0.4789 0.7425; neighbours 4 O at 1.51–1.57 Å
P ×8 at 0.9130 0.3397 0.0092; neighbours 4 O at 1.50–1.56 Å
O ×8 at 0.6580 0.2880 0.7132; neighbours 1 P at 1.51 Å, 1 Fe at 2.03 Å, 1 Na at 2.95 Å
O ×8 at 0.9048 0.4880 0.6123; neighbours 1 P at 1.56 Å, 1 Fe at 1.92 Å, 2 Na at 2.41–2.48 Å
O ×8 at 0.7435 0.0566 0.1463; neighbours 1 P at 1.57 Å, 2 Fe at 1.98–2.05 Å
O ×8 at 0.8483 0.7996 0.5065; neighbours 1 P at 1.54 Å, 1 Fe at 1.94 Å, 1 Na at 2.55 Å
O ×8 at 0.5836 0.0452 0.1194; neighbours 1 P at 1.54 Å, 1 Fe at 1.94 Å, 2 Na at 2.43–3.04 Å
O ×8 at 0.7459 0.0204 0.8648; neighbours 1 P at 1.57 Å, 2 Fe at 2.04–2.12 Å
O ×8 at 0.8425 0.1651 0.7255; neighbours 1 P at 1.51 Å, 1 Fe at 2.00 Å, 1 Na at 2.57 Å
O ×8 at 0.5251 0.2916 0.9580; neighbours 1 P at 1.50 Å, 3 Na at 2.29–2.48 Å
Volume 326.9 Å³ per formula unit, formation energy -5900 kJ/mol

---

Na3Fe2P3O12
Space group P2_1/c (No. 14), 80 atoms in the conventional cell
Cell: a = 8.620 Å, b = 8.817 Å, c = 14.699 Å, β = 124.63 °
Na ×4 at 0.2545 0.0057 0.1693; neighbours 8 O at 2.25–2.91 Å
Na ×4 at 0.9148 0.8069 0.6604; neighbours 8 O at 2.25–2.82 Å
Na ×4 at 0.5364 0.6797 0.4051; neighbours 7 O at 2.25–3.04 Å
Fe ×4 at 0.3499 0.5335 0.1103; neighbours 6 O at 1.94–2.06 Å
Fe ×4 at 0.8522 0.4586 0.6052; neighbours 6 O at 1.95–2.07 Å
P ×4 at 0.0338 0.2512 0.0081; neighbours 4 O at 1.52–1.55 Å
P ×4 at 0.4529 0.3691 0.3512; neighbours 4 O at 1.52–1.55 Å
P ×4 at 0.7549 0.1157 0.6482; neighbours 4 O at 1.51–1.55 Å
O ×4 at 0.9770 0.8113 0.8988; neighbours 1 P at 1.53 Å, 1 Fe at 1.99 Å, 1 Na at 2.31 Å
O ×4 at 0.1312 0.6497 0.0752; neighbours 1 P at 1.52 Å, 1 Fe at 1.94 Å, 1 Na at 2.80 Å
O ×4 at 0.4113 0.9113 0.3424; neighbours 1 P at 1.53 Å, 1 Fe at 2.06 Å, 2 Na at 2.25 Å
O ×4 at 0.6872 0.6201 0.6151; neighbours 1 P at 1.55 Å, 1 Fe at 2.07 Å, 2 Na at 2.35–2.63 Å
O ×4 at 0.2212 0.3342 0.0574; neighbours 1 P at 1.53 Å, 1 Fe at 1.99 Å, 2 Na at 2.28–2.72 Å
O ×4 at 0.6488 0.4236 0.4508; neighbours 1 P at 1.55 Å, 1 Fe at 1.95 Å, 2 Na at 2.40–2.45 Å
O ×4 at 0.4650 0.2080 0.3188; neighbours 1 P at 1.52 Å, 1 Fe at 2.03 Å, 1 Na at 2.60 Å
O ×4 at 0.9278 0.0281 0.7406; neighbours 1 P at 1.54 Å, 1 Fe at 2.06 Å, 3 Na at 2.25–2.79 Å
O ×4 at 0.0421 0.1179 0.9428; neighbours 1 P at 1.55 Å, 1 Fe at 2.01 Å, 4 Na at 2.38–3.04 Å
O ×4 at 0.7905 0.2892 0.6660; neighbours 1 P at 1.55 Å, 1 Fe at 1.96 Å, 2 Na at 2.37–2.40 Å
O ×4 at 0.7077 0.0641 0.5374; neighbours 1 P at 1.51 Å, 1 Fe at 1.95 Å, 1 Na at 2.82 Å
O ×4 at 0.4065 0.4853 0.2615; neighbours 1 P at 1.53 Å, 1 Fe at 2.03 Å, 2 Na at 2.44–2.50 Å
Volume 229.8 Å³ per formula unit, formation energy -4537 kJ/mol

---

Na2Fe3P3O12
Space group Cc (No. 9), 80 atoms in the conventional cell
Cell: a = 11.735 Å, b = 12.480 Å, c = 6.482 Å, β = 114.44 °
Na ×4 at 0.4942 0.4834 0.7393; neighbours 8 O at 2.36–2.89 Å
Na ×4 at 0.5102 0.9973 0.4995; neighbours 7 O at 2.29–2.72 Å
Fe ×4 at 0.2164 0.1598 0.6267; neighbours 6 O at 1.92–2.06 Å
Fe ×4 at 0.7793 0.8415 0.3637; neighbours 6 O at 1.97–2.24 Å
Fe ×4 at 0.5028 0.2301 0.2567; neighbours 6 O at 2.08–2.21 Å
P ×4 at 0.7691 0.8865 0.8793; neighbours 4 O at 1.53–1.55 Å
P ×4 at 0.2352 0.8942 0.6240; neighbours 4 O at 1.52–1.56 Å
P ×4 at 0.4976 0.7913 0.2507; neighbours 4 O at 1.52–1.55 Å
O ×4 at 0.2158 0.8295 0.8097; neighbours 1 P at 1.54 Å, 2 Fe at 2.06–2.24 Å
O ×4 at 0.5989 0.8692 0.2587; neighbours 1 P at 1.52 Å, 1 Fe at 1.97 Å, 2 Na at 2.29–2.72 Å
O ×4 at 0.3737 0.9031 0.6797; neighbours 1 P at 1.52 Å, 1 Fe at 2.16 Å, 2 Na at 2.38–2.62 Å
O ×4 at 0.6313 0.8955 0.8397; neighbours 1 P at 1.53 Å, 1 Fe at 2.08 Å, 2 Na at 2.43–2.47 Å
O ×4 at 0.3472 0.6667 0.6111; neighbours 1 P at 1.55 Å, 2 Fe at 2.10 Å, 1 Na at 2.78 Å
O ×4 at 0.1696 0.0042 0.6005; neighbours 1 P at 1.55 Å, 1 Fe at 2.01 Å, 2 Na at 2.40–2.58 Å
O ×4 at 0.1641 0.8372 0.3914; neighbours 1 P at 1.56 Å, 2 Fe at 2.05–2.18 Å, 1 Na at 2.89 Å
O ×4 at 0.4575 0.7208 0.0376; neighbours 1 P at 1.54 Å, 2 Fe at 2.07–2.19 Å, 1 Na at 2.81 Å
O ×4 at 0.7745 0.8158 0.6879; neighbours 1 P at 1.54 Å, 2 Fe at 2.05–2.15 Å
O ×4 at 0.3933 0.1349 0.7522; neighbours 1 P at 1.53 Å, 1 Fe at 1.92 Å, 1 Na at 2.31 Å
O ×4 at 0.8296 0.9947 0.8771; neighbours 1 P at 1.53 Å, 1 Fe at 2.12 Å, 2 Na at 2.36–2.44 Å
O ×4 at 0.5407 0.2813 0.9644; neighbours 1 P at 1.55 Å, 2 Fe at 2.03–2.21 Å, 1 Na at 2.85 Å
Volume 216.1 Å³ per formula unit, formation energy -4478 kJ/mol

---

NaFeP2O7
Space group P2_1/c (No. 14), 44 atoms in the conventional cell
Cell: a = 7.311 Å, b = 7.838 Å, c = 9.552 Å, β = 111.90 °
Na ×4 at 0.2880 0.5215 0.2912; neighbours 7 O at 2.38–2.98 Å
Fe ×4 at 0.2585 0.9917 0.2494; neighbours 6 O at 1.93–2.04 Å
P ×4 at 0.6727 0.7874 0.4553; neighbours 4 O at 1.51–1.61 Å
P ×4 at 0.0739 0.7534 0.9569; neighbours 4 O at 1.50–1.60 Å
O ×4 at 0.6351 0.8953 0.8974; neighbours 1 P at 1.52 Å, 1 Fe at 2.04 Å, 2 Na at 2.44–2.98 Å
O ×4 at 0.6945 0.7049 0.1189; neighbours 1 P at 1.51 Å, 1 Fe at 2.04 Å, 1 Na at 2.61 Å
O ×4 at 0.5321 0.5854 0.8521; neighbours 1 P at 1.51 Å, 1 Fe at 1.97 Å, 1 Na at 2.38 Å
O ×4 at 0.1820 0.6326 0.8938; neighbours 1 P at 1.50 Å, 1 Fe at 1.93 Å
O ×4 at 0.8756 0.8463 0.4402; neighbours 2 P at 1.60 Å, 1 Na at 2.50 Å
O ×4 at 0.1878 0.7179 0.6233; neighbours 1 P at 1.51 Å, 1 Fe at 1.99 Å, 1 Na at 2.53 Å
O ×4 at 0.0138 0.5837 0.3650; neighbours 1 P at 1.52 Å, 1 Fe at 2.01 Å, 1 Na at 2.41 Å
Volume 127.0 Å³ per formula unit, formation energy -2551 kJ/mol

* * *

## Crystal structures (±0.7 kcal/mol per atom)

### NaFeS2
Space group C2/c (No. 15), 16 atoms in the conventional cell
Cell: a = 7.591 Å, b = 9.507 Å, c = 5.579 Å, β = 122.87 °
Na ×4 at 0.5000 0.8703 0.2500; neighbours 6 S at 2.79–3.17 Å
Fe ×4 at 0.5000 0.5099 0.7500; neighbours 4 S at 2.25 Å
S ×8 at 0.7969 0.8743 0.8367; neighbours 2 Fe at 2.25 Å, 3 Na at 2.79–3.17 Å
Volume 84.5 Å³ per formula unit, formation energy -76 kcal/mol

---

### RbMgF3
Space group P6_3/mmc (No. 194), 30 atoms in the conventional cell
Cell: a = 5.791 Å, c = 14.102 Å
Rb ×2 at 0.0000 0.0000 0.7500; neighbours 12 F at 2.90–2.92 Å
Rb ×4 at 0.6667 0.3333 0.5980; neighbours 12 F at 2.85–3.02 Å
Mg ×2 at 0.0000 0.0000 0.5000; neighbours 6 F at 2.01 Å
Mg ×4 at 0.6667 0.3333 0.3472; neighbours 6 F at 1.97–2.01 Å
F ×6 at 0.0401 0.5200 0.7500; neighbours 2 Mg at 2.01 Å, 4 Rb at 2.85–2.90 Å
F ×12 at 0.6681 0.8341 0.5798; neighbours 2 Mg at 1.97–2.01 Å, 4 Rb at 2.91–3.02 Å
Volume 68.3 Å³ per formula unit, formation energy -413 kcal/mol

* * *

## Crystal structure (±0.03 eV/atom)

NaFeO3
Space group R-3 (No. 148), 30 atoms in the conventional cell
Cell: a = 4.945 Å, c = 15.518 Å
Na ×6 at 0.3333 0.6667 0.3080
Fe ×6 at 0.6667 0.3333 0.1706
O ×18 at 0.9404 0.6613 0.0994
Volume 54.8 Å³ per formula unit, formation energy -1.380 eV/atom
Same arrangement of atoms: AgZnF3